## Crystal structures of MgZn2MnWO6 (computed, ±7 kJ/mol)

1) P1, 118.0 Å³ per formula unit, energy above the lowest 10.0 kJ/mol
   Mg: 6 O at 2.06–2.18 Å
   Mn: 6 O at 2.12–2.24 Å, 1 W at 2.68 Å
   Zn: 6 O at 1.97–2.25 Å
   W: 6 O at 2.00–2.13 Å, 1 Mn at 2.68 Å
   O: 1 W at 2.00–2.13 Å, 2 Zn at 1.97–2.25 Å, 1 Mg at 2.06–2.18 Å, 1 Mn at 2.12–2.24 Å
2) P1, 119.4 Å³ per formula unit, energy above the lowest 0.0 kJ/mol
   Mg: 6 O at 2.02–2.15 Å
   Mn: 6 O at 2.05–2.48 Å
   Zn: 3 to 6 O at 1.92–2.16 Å
   W: 6 O at 1.95–2.17 Å
   O: 1 to 2 Zn at 1.92–2.16 Å, 1 Mg at 2.02–2.15 Å, 1 W at 1.95–2.17 Å, 1 Mn at 2.05–2.48 Å
3) P1, 122.9 Å³ per formula unit, energy above the lowest 2.4 kJ/mol
   Mg: 6 O at 2.05–2.22 Å
   Mn: 6 O at 2.09–2.29 Å
   Zn: 5 O at 1.99–2.17 Å
   W: 6 O at 1.99–2.14 Å
   O: 1 W at 1.99–2.14 Å, 1 to 2 Zn at 1.99–2.17 Å, 1 Mg at 2.05–2.22 Å, 1 Mn at 2.09–2.29 Å

* * *

## Crystal structures of ZnW4O9 (±7 meV/atom)

a) P2/m, 163.1 Å³ per formula unit, energy above the lowest 0 meV/atom; a = 6.188 Å, b = 3.786 Å, c = 6.985 Å, β = 94.9 °
   Zn (0.000, 0.000, 0.500): no near neighbours
   W (0.601, 0.500, 0.294): 6 O at 1.89–2.10 Å, 1 W at 2.57 Å
   W (0.214, 0.500, 0.127): 6 O at 1.89–2.06 Å, 1 W at 2.57 Å
   O (0.500, 0.500, 0.000): 4 W at 2.05–2.09 Å
   O (0.791, 0.000, 0.874): 2 W at 1.89 Å
   O (0.388, 0.000, 0.707): 2 W at 1.89 Å
   O (0.109, 0.500, 0.841): 3 W at 2.03–2.10 Å
   O (0.316, 0.500, 0.416): 3 W at 2.02–2.06 Å

b) P4/m, 158.8 Å³ per formula unit, energy above the lowest 15 meV/atom; a = 6.471 Å, c = 3.792 Å
   Zn (0.500, 0.500, 0.000): no near neighbours
   W (0.327, 0.905, 0.500): 6 O at 1.90–2.20 Å, 1 W at 2.56 Å
   O (0.000, 0.000, 0.500): 4 W at 2.20 Å
   O (0.902, 0.683, 0.000): 2 W at 1.90 Å
   O (0.786, 0.388, 0.500): 3 W at 2.00–2.04 Å

* * *

## Crystal structures of ZnW2O4

1) P1, 76.8 Å³ per formula unit, relative energy 0 meV/atom; a = 4.957 Å, b = 5.623 Å, c = 11.320 Å, α = 103.0 °, β = 91.9 °, γ = 90.3 °
   Zn: 4 to 5 O at 1.98–2.15 Å
   W: 6 O at 2.08–2.17 Å, 3 W at 2.52–2.65 Å
   O: 1 to 2 Zn at 1.98–2.15 Å, 3 W at 2.08–2.17 Å
2) P-1, 78.3 Å³ per formula unit, relative energy 25 meV/atom; a = 2.728 Å, b = 7.630 Å, c = 7.774 Å, α = 83.0 °, β = 79.9 °, γ = 80.8 °
   Zn: 2 O at 1.95–2.02 Å, 2 Zn at 2.43 Å
   W: 6 O at 1.93–2.13 Å, 2 to 4 W at 2.61–2.73 Å
   O: 3 W at 1.93–2.13 Å, 0 to 1 Zn at 1.95–2.02 Å
3) Cm, 81.7 Å³ per formula unit, relative energy 205 meV/atom; a = 8.533 Å, b = 7.146 Å, c = 5.721 Å, β = 110.4 °
   Zn: 4 O at 2.04–2.12 Å
   W: 4 to 6 O at 1.90–2.17 Å, 1 W at 2.35–2.47 Å
   O: 2 to 3 W at 1.90–2.17 Å, 0 to 2 Zn at 2.04–2.12 Å